Crystal structures of TlGaO3 (computed, from a machine-learned potential, ±7 meV/atom)

a) R3, 57.6 Å³ per formula unit, energy above the lowest 229 meV/atom; a = 5.189 Å, c = 7.407 Å
   Tl (0.333, 0.667, 0.601): 6 O at 2.21–2.36 Å
   Ga (0.333, 0.667, 0.165): 6 O at 1.95–2.07 Å
   O (0.414, 0.014, 0.022): 2 Ga at 1.95–2.07 Å, 2 Tl at 2.21–2.36 Å

b) Pnma, 54.2 Å³ per formula unit, energy above the lowest 0 meV/atom; a = 5.366 Å, b = 7.701 Å, c = 5.248 Å
   Tl (0.453, 0.250, 0.516): 8 O at 2.19–2.77 Å
   Ga (0.000, 0.500, 0.500): 6 O at 1.97–2.03 Å
   O (0.948, 0.750, 0.611): 2 Ga at 2.03 Å, 2 Tl at 2.19–2.25 Å
   O (0.701, 0.060, 0.697): 2 Ga at 1.97 Å, 3 Tl at 2.19–2.77 Å


Crystal structures of TlGaSe2 (±0.6 kcal/mol)

A) C2/c, 109.6 Å³ per formula unit, energy above the lowest 0.4 kcal/mol; a = 10.706 Å, b = 10.708 Å, c = 15.559 Å, β = 100.7 °
   Tl: 7 Se at 3.26–3.77 Å
   Ga: 4 Se at 2.39–2.41 Å
   Se: 2 Ga at 2.39–2.41 Å, 3 to 4 Tl at 3.26–3.77 Å
B) Cc, 109.4 Å³ per formula unit, energy above the lowest 0.3 kcal/mol; a = 10.746 Å, b = 10.725 Å, c = 15.434 Å, β = 100.3 °
   Tl: 7 Se at 3.23–3.50 Å
   Ga: 4 Se at 2.39–2.42 Å
   Se: 2 Ga at 2.39–2.42 Å, 3 to 4 Tl at 3.23–3.50 Å
C) I4/mcm, 101.0 Å³ per formula unit, energy above the lowest 0.0 kcal/mol; a = 7.935 Å, c = 6.414 Å
   Tl: 8 Se at 3.37 Å
   Ga: 4 Se at 2.43 Å
   Se: 2 Ga at 2.43 Å, 4 Tl at 3.37 Å


Crystal structures of TlGeBr3 (±0.8 kcal/mol)

a) P2_12_12_1, 151.1 Å³ per formula unit, energy above the lowest 0.0 kcal/mol; a = 4.416 Å, b = 8.771 Å, c = 15.609 Å
   Tl (0.506, 0.839, 0.663): 9 Br at 3.31–3.60 Å
   Ge (0.080, 0.895, 0.932): 3 Br at 2.52–2.58 Å
   Br (0.471, 0.076, 0.001): 1 Ge at 2.58 Å, 3 Tl at 3.37–3.51 Å
   Br (0.983, 0.777, 0.135): 1 Ge at 2.56 Å, 2 Tl at 3.31–3.40 Å
   Br (0.017, 0.051, 0.797): 1 Ge at 2.52 Å, 4 Tl at 3.35–3.60 Å

b) Cm, 170.6 Å³ per formula unit, energy above the lowest 5.5 kcal/mol; a = 8.199 Å, b = 7.528 Å, c = 5.560 Å, β = 96.3 °
   Tl (0.426, 0.500, 0.081): 3 Br at 3.27 Å
   Ge (0.989, 0.500, 0.524): 3 Br at 2.53 Å
   Br (0.779, 0.748, 0.488): 1 Ge at 2.53 Å, 1 Tl at 3.28 Å
   Br (0.025, 0.500, 0.982): 1 Ge at 2.53 Å, 1 Tl at 3.27 Å